Polymorphs of CsMg14C (calculated, ±10 kJ/mol)

A) P1, 384.7 Å³ per formula unit, energy above the lowest 4.7 kJ/mol
   Cs: 20 Mg at 3.48–4.69 Å, 2 C at 3.57 Å
   Mg: 6 to 12 Mg at 2.97–3.48 Å, 0 to 1 C at 2.12–2.21 Å, 0 to 3 Cs at 3.48–4.69 Å
   C: 5 Mg at 2.12–2.21 Å, 2 Cs at 3.57 Å

B) P1, 385.6 Å³ per formula unit, energy above the lowest 0.0 kJ/mol
   Cs: 20 Mg at 3.42–4.46 Å
   Mg: 8 to 11 Mg at 2.95–3.44 Å, 0 to 3 Cs at 3.42–4.46 Å, 0 to 1 C at 2.19–2.26 Å
   C: 6 Mg at 2.19–2.26 Å


Crystal structures (±0.04 eV per atom)

CsC2O2
Space group C2/m (No. 12), 20 atoms in the conventional cell
Cell: a = 10.950 Å, b = 6.960 Å, c = 4.746 Å, β = 93.30 °
Cs ×4 at 0.1546 0.5000 0.8011; neighbours 8 O at 2.99–3.40 Å
C ×8 at 0.9520 0.1058 0.6027; neighbours 1 O at 1.25 Å, 2 C at 1.47 Å
O ×8 at 0.8944 0.2345 0.7224; neighbours 1 C at 1.25 Å, 4 Cs at 2.99–3.40 Å
Volume 90.3 Å³ per formula unit, formation energy -5.80 eV per formula unit

Cs4CO4
Space group R3m (No. 160), 27 atoms in the conventional cell
Cell: a = 8.445 Å, c = 10.453 Å
Cs ×9 at 0.1843 0.3687 0.9236; neighbours 6 O at 2.73–3.76 Å, 1 C at 2.88 Å
Cs ×3 at 0.3333 0.6667 0.2188; neighbours 6 O at 2.76–3.69 Å, 1 C at 2.88 Å
C ×3 at 0.3333 0.6667 0.4940; neighbours 4 O at 1.43 Å, 4 Cs at 2.88 Å
O ×9 at 0.2413 0.7587 0.4488; neighbours 1 C at 1.43 Å, 6 Cs at 2.76–3.69 Å
O ×3 at 0.3333 0.6667 0.6310; neighbours 1 C at 1.43 Å, 6 Cs at 2.73–3.76 Å
Volume 215.2 Å³ per formula unit, formation energy -13.08 eV per formula unit

CsCO2
Space group P2_1/c (No. 14), 32 atoms in the conventional cell
Cell: a = 6.502 Å, b = 10.830 Å, c = 8.557 Å, β = 97.53 °
Cs ×4 at 0.7847 0.7975 0.9809; neighbours 9 O at 3.04–3.53 Å
Cs ×4 at 0.2676 0.9103 0.6655; neighbours 10 O at 3.03–3.67 Å
C ×4 at 0.3349 0.8916 0.1651; neighbours 2 O at 1.26 Å, 1 C at 1.53 Å
C ×4 at 0.1896 0.9438 0.2753; neighbours 2 O at 1.26 Å, 1 C at 1.53 Å
O ×4 at 0.7714 0.9498 0.6686; neighbours 1 C at 1.26 Å, 5 Cs at 3.13–3.30 Å
O ×4 at 0.2747 0.8932 0.0196; neighbours 1 C at 1.26 Å, 5 Cs at 3.03–3.53 Å
O ×4 at 0.0444 0.6256 0.8046; neighbours 1 C at 1.26 Å, 5 Cs at 3.04–3.67 Å
O ×4 at 0.5032 0.8478 0.2325; neighbours 1 C at 1.26 Å, 4 Cs at 3.05–3.20 Å
Volume 74.7 Å³ per formula unit, formation energy -7.02 eV per formula unit

Cs2CO3
Space group P2_1/c (No. 14), 24 atoms in the conventional cell
Cell: a = 6.098 Å, b = 10.255 Å, c = 7.895 Å, β = 97.59 °
Cs ×4 at 0.7432 0.9159 0.1827; neighbours 9 O at 3.06–3.91 Å
Cs ×4 at 0.7613 0.2861 0.0210; neighbours 7 O at 2.94–3.72 Å
C ×4 at 0.7422 0.5787 0.2620; neighbours 3 O at 1.29 Å
O ×4 at 0.5750 0.8497 0.7875; neighbours 1 C at 1.29 Å, 5 Cs at 3.04–3.23 Å
O ×4 at 0.8923 0.8770 0.6767; neighbours 1 C at 1.29 Å, 6 Cs at 2.94–3.91 Å
O ×4 at 0.7584 0.4620 0.3247; neighbours 1 C at 1.29 Å, 5 Cs at 2.98–3.10 Å
Volume 122.4 Å³ per formula unit, formation energy -11.84 eV per formula unit

Cs4CO4
Space group P-43m (No. 215), 9 atoms in the conventional cell
Cell: a = 5.991 Å
Cs ×4 at 0.2772 0.7228 0.7228; neighbours 6 O at 2.75–3.70 Å, 1 C at 2.88 Å
C ×1 at 0.0000 0.0000 0.0000; neighbours 4 O at 1.43 Å, 4 Cs at 2.88 Å
O ×4 at 0.8623 0.8623 0.8623; neighbours 1 C at 1.43 Å, 6 Cs at 2.75–3.70 Å
Volume 215.0 Å³ per formula unit, formation energy -13.08 eV per formula unit
Same arrangement of atoms: Rb4CO4

CsPrC2O6
Space group P-1 (No. 2), 40 atoms in the conventional cell
Cell: a = 8.509 Å, b = 8.773 Å, c = 8.890 Å, α = 98.29 °, β = 96.13 °, γ = 115.44 °
Cs ×2 at 0.2405 0.0295 0.0355; neighbours 13 O at 2.95–3.90 Å
Cs ×2 at 0.2396 0.1884 0.5293; neighbours 15 O at 2.97–4.05 Å
Pr ×2 at 0.2612 0.5211 0.0474; neighbours 9 O at 2.42–2.60 Å
Pr ×2 at 0.2449 0.7142 0.5377; neighbours 8 O at 2.39–2.54 Å
C ×2 at 0.9772 0.7134 0.7109; neighbours 3 O at 1.27–1.30 Å
C ×2 at 0.5462 0.1397 0.7453; neighbours 3 O at 1.27–1.31 Å
C ×2 at 0.9962 0.2719 0.7881; neighbours 3 O at 1.28–1.30 Å
C ×2 at 0.5825 0.3998 0.2350; neighbours 3 O at 1.27–1.30 Å
O ×2 at 0.9375 0.5790 0.6022; neighbours 1 C at 1.30 Å, 2 Pr at 2.41–2.54 Å, 1 Cs at 3.28 Å
O ×2 at 0.4976 0.5628 0.8741; neighbours 1 C at 1.29 Å, 2 Pr at 2.53–2.60 Å, 2 Cs at 3.22–3.80 Å
O ×2 at 0.7229 0.3831 0.2113; neighbours 1 C at 1.30 Å, 2 Pr at 2.53–2.56 Å, 2 Cs at 3.90–3.98 Å
O ×2 at 0.4681 0.6215 0.6369; neighbours 1 C at 1.27 Å, 1 Pr at 2.49 Å, 3 Cs at 3.01–3.66 Å
O ×2 at 0.0465 0.6307 0.1180; neighbours 1 C at 1.30 Å, 2 Pr at 2.50–2.53 Å, 1 Cs at 3.40 Å
O ×2 at 0.1340 0.2559 0.8383; neighbours 1 C at 1.28 Å, 1 Pr at 2.49 Å, 3 Cs at 3.04–3.52 Å
O ×2 at 0.0948 0.8050 0.3478; neighbours 1 C at 1.28 Å, 1 Pr at 2.43 Å, 3 Cs at 3.14–3.65 Å
O ×2 at 0.8908 0.1463 0.2978; neighbours 1 C at 1.28 Å, 1 Pr at 2.46 Å, 3 Cs at 2.98–3.33 Å
O ×2 at 0.1121 0.2943 0.1829; neighbours 1 C at 1.27 Å, 1 Pr at 2.42 Å, 3 Cs at 3.15–3.54 Å
O ×2 at 0.6043 0.2760 0.6839; neighbours 1 C at 1.31 Å, 2 Pr at 2.46–2.57 Å, 1 Cs at 2.97 Å
O ×2 at 0.5559 0.1669 0.8919; neighbours 1 C at 1.28 Å, 1 Pr at 2.44 Å, 3 Cs at 2.95–4.05 Å
O ×2 at 0.5160 0.0107 0.3381; neighbours 1 C at 1.27 Å, 1 Pr at 2.39 Å, 3 Cs at 3.45–3.75 Å
Volume 145.6 Å³ per formula unit, formation energy -23.75 eV per formula unit

Cs3Rh9C19O19
Space group P2_1/c (No. 14), 200 atoms in the conventional cell
Cell: a = 9.197 Å, b = 19.096 Å, c = 21.154 Å, β = 115.69 °
Cs ×4 at 0.7877 0.0861 0.5483; neighbours 10 O at 3.04–3.90 Å
Cs ×4 at 0.4692 0.4313 0.6810; neighbours 10 O at 3.04–3.97 Å
Cs ×4 at 0.1118 0.6666 0.3868; neighbours 11 O at 3.04–4.05 Å
Rh ×4 at 0.1647 0.4134 0.4254; neighbours 5 C at 1.91–2.19 Å, 4 Rh at 2.75–2.80 Å
Rh ×4 at 0.1824 0.3803 0.2998; neighbours 3 C at 1.88–2.03 Å, 4 Rh at 2.72–2.82 Å
Rh ×4 at 0.8966 0.3543 0.3148; neighbours 4 C at 1.90–2.18 Å, 4 Rh at 2.71–2.82 Å
Rh ×4 at 0.0844 0.2477 0.3083; neighbours 3 C at 1.98–2.10 Å, 6 Rh at 2.70–2.74 Å
Rh ×4 at 0.3489 0.3028 0.4174; neighbours 3 C at 1.93–2.06 Å, 6 Rh at 2.71–2.82 Å
Rh ×4 at 0.0704 0.2780 0.4318; neighbours 3 C at 1.95–2.05 Å, 6 Rh at 2.69–2.75 Å
Rh ×4 at 0.3285 0.1974 0.5064; neighbours 3 C at 1.88–2.11 Å, 4 Rh at 2.69–2.87 Å
Rh ×4 at 0.3545 0.1680 0.3787; neighbours 4 C at 1.88–2.25 Å, 4 Rh at 2.71–2.87 Å
Rh ×4 at 0.0765 0.1419 0.3916; neighbours 3 C at 1.87–2.01 Å, 4 Rh at 2.70–2.74 Å
C ×4 at 0.2021 0.4964 0.4808; neighbours 1 O at 1.14 Å, 1 Rh at 1.91 Å
C ×4 at 0.1835 0.4085 0.2147; neighbours 1 O at 1.15 Å, 1 Rh at 1.88 Å
C ×4 at 0.6887 0.3798 0.2459; neighbours 1 O at 1.14 Å, 1 Rh at 1.90 Å
C ×4 at 0.3821 0.1030 0.5293; neighbours 1 O at 1.15 Å, 1 Rh at 1.88 Å
C ×4 at 0.4467 0.2417 0.5951; neighbours 1 O at 1.15 Å, 1 Rh at 1.91 Å
C ×4 at 0.5143 0.1196 0.3633; neighbours 1 O at 1.15 Å, 1 Rh at 1.88 Å
C ×4 at 0.9676 0.0730 0.4176; neighbours 1 O at 1.15 Å, 1 Rh at 1.87 Å
C ×4 at 0.1998 0.4708 0.3452; neighbours 1 O at 1.18 Å, 2 Rh at 1.95–2.16 Å
C ×4 at 0.9229 0.4456 0.3624; neighbours 1 O at 1.18 Å, 2 Rh at 1.97–2.13 Å
C ×4 at 0.4109 0.3751 0.4881; neighbours 1 O at 1.18 Å, 2 Rh at 1.93–2.19 Å
C ×4 at 0.1190 0.3535 0.4997; neighbours 1 O at 1.18 Å, 2 Rh at 1.95–2.13 Å
C ×4 at 0.4223 0.3610 0.3543; neighbours 1 O at 1.17 Å, 2 Rh at 2.03–2.06 Å
C ×4 at 0.8272 0.2797 0.3693; neighbours 1 O at 1.16 Å, 2 Rh at 2.05–2.10 Å
C ×4 at 0.2399 0.2017 0.2781; neighbours 1 O at 1.18 Å, 2 Rh at 2.00–2.03 Å
C ×4 at 0.9199 0.1668 0.2955; neighbours 1 O at 1.17 Å, 2 Rh at 1.97–2.10 Å
C ×4 at 0.2190 0.0808 0.3648; neighbours 1 O at 1.18 Å, 2 Rh at 2.01 Å
C ×4 at 0.9504 0.3121 0.2316; neighbours 1 O at 1.19 Å, 2 Rh at 1.98–2.18 Å
C ×4 at 0.5301 0.2391 0.4611; neighbours 1 O at 1.18 Å, 2 Rh at 1.94–2.25 Å
C ×4 at 0.0962 0.2046 0.5027; neighbours 1 O at 1.18 Å, 2 Rh at 1.99–2.11 Å
O ×4 at 0.2194 0.5470 0.5121; neighbours 1 C at 1.14 Å, 2 Cs at 3.31–3.97 Å
O ×4 at 0.1870 0.4242 0.1631; neighbours 1 C at 1.15 Å, 1 Cs at 3.42 Å
O ×4 at 0.5634 0.3970 0.2059; neighbours 1 C at 1.14 Å
O ×4 at 0.4139 0.0452 0.5445; neighbours 1 C at 1.15 Å, 2 Cs at 3.23–3.49 Å
O ×4 at 0.5120 0.2677 0.6489; neighbours 1 C at 1.15 Å, 2 Cs at 3.26–4.05 Å
O ×4 at 0.5942 0.0884 0.3440; neighbours 1 C at 1.15 Å, 2 Cs at 3.15–3.90 Å
O ×4 at 0.9020 0.0323 0.4361; neighbours 1 C at 1.15 Å, 2 Cs at 3.16–3.54 Å
O ×4 at 0.2196 0.5310 0.3393; neighbours 1 C at 1.18 Å, 2 Cs at 3.09–3.15 Å
O ×4 at 0.8562 0.4988 0.3601; neighbours 1 C at 1.18 Å, 2 Cs at 3.04–3.87 Å
O ×4 at 0.5152 0.3946 0.5410; neighbours 1 C at 1.18 Å, 2 Cs at 3.24–3.31 Å
O ×4 at 0.1339 0.3652 0.5569; neighbours 1 C at 1.18 Å, 2 Cs at 3.04–3.31 Å
O ×4 at 0.5411 0.3839 0.3554; neighbours 1 C at 1.17 Å, 1 Cs at 3.60 Å
O ×4 at 0.7085 0.2522 0.3620; neighbours 1 C at 1.16 Å
O ×4 at 0.2522 0.1921 0.2255; neighbours 1 C at 1.18 Å, 2 Cs at 3.19–3.47 Å
O ×4 at 0.7988 0.1521 0.2473; neighbours 1 C at 1.17 Å, 2 Cs at 3.16–3.29 Å
O ×4 at 0.2209 0.0222 0.3474; neighbours 1 C at 1.18 Å, 1 Cs at 3.05 Å
O ×4 at 0.8747 0.3123 0.1697; neighbours 1 C at 1.19 Å, 2 Cs at 3.04–3.05 Å
O ×4 at 0.6702 0.2356 0.4962; neighbours 1 C at 1.18 Å, 2 Cs at 3.05–3.08 Å
O ×4 at 0.0392 0.1865 0.5402; neighbours 1 C at 1.18 Å, 2 Cs at 3.07–3.75 Å
Volume 837.0 Å³ per formula unit, formation energy -37.47 eV per formula unit

Cs4UC3O11
Space group C2/c (No. 15), 76 atoms in the conventional cell
Cell: a = 11.395 Å, b = 9.553 Å, c = 12.836 Å, β = 94.20 °
Cs ×8 at 0.1063 0.6721 0.5407; neighbours 9 O at 2.98–3.32 Å
Cs ×8 at 0.6854 0.3302 0.8478; neighbours 10 O at 3.01–3.88 Å
U ×4 at 0.0000 0.8168 0.2500; neighbours 8 O at 1.82–2.43 Å
C ×4 at 0.0000 0.5157 0.2500; neighbours 3 O at 1.25–1.30 Å
C ×8 at 0.6165 0.5370 0.5928; neighbours 3 O at 1.25–1.31 Å
O ×8 at 0.4408 0.5284 0.3374; neighbours 1 C at 1.31 Å, 1 U at 2.43 Å, 3 Cs at 3.01–3.32 Å
O ×8 at 0.1462 0.1833 0.8168; neighbours 1 U at 1.82 Å, 4 Cs at 3.25–3.42 Å
O ×8 at 0.0920 0.1705 0.5856; neighbours 1 C at 1.31 Å, 1 U at 2.43 Å, 3 Cs at 3.03–3.31 Å
O ×4 at 0.0000 0.6154 0.7500; neighbours 1 C at 1.25 Å, 4 Cs at 3.07–3.14 Å
O ×8 at 0.6902 0.4790 0.5400; neighbours 1 C at 1.25 Å, 4 Cs at 2.98–3.88 Å
O ×8 at 0.0383 0.4100 0.6742; neighbours 1 C at 1.30 Å, 1 U at 2.43 Å, 3 Cs at 3.16–3.27 Å
Volume 348.4 Å³ per formula unit, formation energy -43.32 eV per formula unit